# MgSiO3 polymorphs (computed, machine-learned potential, ±0.8 kcal/mol)

1) P2_1/c, 50.0 Å³ per formula unit, relative energy 15.7 kcal/mol
   Mg: 5 to 6 O at 1.94–2.24 Å
   Si: 4 to 5 O at 1.59–1.82 Å
   O: 1 to 2 Si at 1.59–1.82 Å, 1 to 3 Mg at 1.94–2.24 Å

2) Pbca, 53.3 Å³ per formula unit, relative energy 15.8 kcal/mol
   Mg: 5 O at 1.95–2.17 Å
   Si: 4 O at 1.59–1.69 Å
   O: 1 to 2 Si at 1.59–1.69 Å, 1 to 2 Mg at 1.95–2.17 Å

3) P2_1/c, 51.3 Å³ per formula unit, relative energy 0.0 kcal/mol
   Mg: 6 O at 1.98–2.38 Å
   Si: 4 O at 1.58–1.68 Å
   O: 1 to 2 Si at 1.58–1.68 Å, 1 to 3 Mg at 1.98–2.38 Å

4) Ibam, 69.0 Å³ per formula unit, relative energy 7.9 kcal/mol
   Mg: 4 O at 1.92 Å
   Si: 4 O at 1.61–1.63 Å
   O: 1 to 2 Si at 1.61–1.63 Å, 0 to 2 Mg at 1.92 Å

---

# MgSm2Bi2O8 polymorphs (±8 kJ/mol)

a) P1, 187.9 Å³ per formula unit, relative energy 0.0 kJ/mol
   Sm: 7 to 8 O at 2.22–3.08 Å
   Mg: 4 O at 1.94–1.99 Å
   Bi: 5 to 6 O at 2.07–2.84 Å
   O: 0 to 1 Mg at 1.94–1.99 Å, 1 to 2 Bi at 2.07–2.84 Å, 1 to 2 Sm at 2.22–3.08 Å
b) P1, 186.8 Å³ per formula unit, relative energy 37.5 kJ/mol
   Sm: 7 O at 2.26–2.61 Å
   Mg: 6 O at 2.00–2.31 Å
   Bi: 6 to 7 O at 2.03–2.91 Å
   O: 1 to 2 Bi at 2.03–2.91 Å, 0 to 1 Mg at 2.00–2.31 Å, 1 to 2 Sm at 2.26–2.61 Å